# Crystal structure (calculated, machine-learned potential, ±0.05 eV/atom)

### DyCo2In
Space group Pmma (No. 51), 8 atoms in the conventional cell
Cell: a = 4.971 Å, b = 4.029 Å, c = 7.052 Å
Dy ×2 at 0.7500 0.5000 0.2133; neighbours 7 Co at 2.67–3.11 Å, 6 In at 3.23–3.25 Å, 6 Dy at 3.90–4.75 Å
In ×2 at 0.7500 0.0000 0.8516; neighbours 4 Co at 2.72–2.77 Å, 6 Dy at 3.23–3.25 Å, 2 In at 3.25 Å
Co ×2 at 0.0000 0.0000 0.5000; neighbours 6 Co at 2.45–2.49 Å, 2 In at 2.77 Å, 4 Dy at 3.11 Å
Co ×2 at 0.7500 0.5000 0.5921; neighbours 6 Co at 2.45–2.80 Å, 3 Dy at 2.67–2.84 Å, 2 In at 2.72 Å
Volume 70.6 Å³ per formula unit, formation energy -0.322 eV/atom